Relaxed crystal structures (computed, machine-learned potential, ±1.2 kcal/mol per atom)

Ca5Mg
Space group P-62m (No. 189), 6 atoms in the conventional cell
Cell: a = 6.611 Å, c = 6.178 Å
Ca ×3 at 0.6778 0.0000 0.5000; neighbours 10 Ca at 3.69–3.88 Å, 2 Mg at 3.75 Å
Ca ×2 at 0.6667 0.3333 0.0000; neighbours 9 Ca at 3.82 Å, 3 Mg at 3.82 Å
Mg ×1 at 0.0000 0.0000 0.0000; neighbours 12 Ca at 3.75–3.82 Å
Volume 233.8 Å³ per formula unit, formation energy 3 kcal/mol
Same arrangement of atoms: MgTi5, Li5Mg, ScHf5, MgIn5

LaCu4
Space group I-4m2 (No. 119), 90 atoms in the conventional cell
Cell: a = 8.860 Å, c = 19.167 Å
La ×2 at 0.5000 0.5000 0.0000; neighbours 16 Cu at 2.97–3.42 Å, 6 La at 3.95–4.54 Å
La ×4 at 0.0000 0.0000 0.7063; neighbours 16 Cu at 2.99–3.53 Å, 3 La at 3.87–3.95 Å
La ×4 at 0.5000 0.0000 0.5526; neighbours 16 Cu at 3.05–3.29 Å, 8 La at 4.11–5.13 Å
La ×8 at 0.0000 0.2441 0.8740; neighbours 16 Cu at 3.01–3.31 Å, 6 La at 3.87–5.13 Å
Cu ×8 at 0.7537 0.2463 0.5000; neighbours 6 Cu at 2.44–2.68 Å, 5 La at 3.09–3.30 Å
Cu ×8 at 0.0000 0.3436 0.7091; neighbours 8 Cu at 2.51–3.12 Å, 4 La at 3.05–3.28 Å
Cu ×8 at 0.5000 0.8570 0.7939; neighbours 10 Cu at 2.43–2.62 Å, 2 La at 3.16–3.20 Å
Cu ×8 at 0.5000 0.7542 0.6691; neighbours 8 Cu at 2.56–2.67 Å, 4 La at 3.12–3.28 Å
Cu ×8 at 0.5000 0.6567 0.5417; neighbours 8 Cu at 2.53–3.24 Å, 4 La at 3.04–3.31 Å
Cu ×8 at 0.0000 0.2884 0.5792; neighbours 5 Cu at 2.49–2.68 Å, 5 La at 2.97–3.53 Å
Cu ×8 at 0.7452 0.7548 0.7500; neighbours 8 Cu at 2.50–2.67 Å, 4 La at 3.24–3.28 Å
Cu ×16 at 0.7668 0.1608 0.6211; neighbours 8 Cu at 2.43–3.24 Å, 4 La at 2.99–3.42 Å
Volume 83.6 Å³ per formula unit, formation energy -16 kcal/mol

BeTi2Tc
Space group Fm-3m (No. 225), 16 atoms in the conventional cell
Cell: a = 6.079 Å
Ti ×8 at 0.2500 0.7500 0.7500; neighbours 4 Tc at 2.63 Å, 4 Be at 2.63 Å, 6 Ti at 3.04 Å
Be ×4 at 0.5000 0.0000 0.0000; neighbours 8 Ti at 2.63 Å
Tc ×4 at 0.0000 0.0000 0.0000; neighbours 8 Ti at 2.63 Å
Volume 56.2 Å³ per formula unit, formation energy -25 kcal/mol
Same arrangement of atoms: Er2CdTl, Lu2ZnAl, Sr2CdIn, Gd2AgGa